Crystal structures (calculated, ±5 kJ/mol per atom)

Sm2Fe15Ga2C2
Space group Cm (No. 8), 42 atoms in the conventional cell
Cell: a = 9.763 Å, b = 8.626 Å, c = 6.579 Å, β = 99.24 °
Sm ×2 at 0.6580 0.0000 0.3329; neighbours 2 C at 2.51 Å, 15 Fe at 3.10–3.43 Å, 4 Ga at 3.25 Å, 2 Sm at 4.05–4.94 Å
Sm ×2 at 0.3432 0.0000 0.6662; neighbours 2 C at 2.54 Å, 17 Fe at 3.08–3.49 Å, 2 Ga at 3.19 Å, 2 Sm at 4.05–4.94 Å
Ga ×4 at 0.4100 0.7496 0.3397; neighbours 1 C at 2.15 Å, 9 Fe at 2.52–2.75 Å, 3 Sm at 3.19–3.26 Å
Fe ×2 at 0.9051 0.0000 0.0907; neighbours 11 Fe at 2.39–2.78 Å, 2 Ga at 2.70 Å, 1 Sm at 3.10 Å
Fe ×2 at 0.0966 0.0000 0.9047; neighbours 13 Fe at 2.39–2.76 Å, 1 Sm at 3.08 Å
Fe ×4 at 0.8560 0.1412 0.7125; neighbours 1 C at 1.86 Å, 9 Fe at 2.44–2.76 Å, 1 Ga at 2.75 Å, 2 Sm at 3.11–3.15 Å
Fe ×4 at 0.1475 0.1402 0.2839; neighbours 1 C at 1.86 Å, 8 Fe at 2.42–2.79 Å, 2 Ga at 2.58–2.70 Å, 2 Sm at 3.12–3.15 Å
Fe ×4 at 0.4999 0.2153 0.9980; neighbours 9 Fe at 2.46–2.74 Å, 1 Ga at 2.56 Å, 2 Sm at 3.08–3.10 Å
Fe ×4 at 0.7496 0.7512 0.9977; neighbours 9 Fe at 2.44–2.65 Å, 1 Ga at 2.53 Å, 2 Sm at 3.30 Å
Fe ×2 at 0.0034 0.0000 0.5046; neighbours 8 Fe at 2.46–2.74 Å, 2 Ga at 2.52 Å, 2 Sm at 3.32–3.38 Å
Fe ×2 at 0.3423 0.0000 0.1353; neighbours 7 Fe at 2.46–2.66 Å, 2 Ga at 2.57 Å, 3 Sm at 3.09–3.49 Å
Fe ×4 at 0.5959 0.2543 0.6658; neighbours 1 C at 1.87 Å, 8 Fe at 2.44–2.79 Å, 1 Ga at 2.58 Å, 3 Sm at 3.21–3.30 Å
Fe ×2 at 0.6546 0.0000 0.8533; neighbours 9 Fe at 2.47–2.68 Å, 3 Sm at 3.09–3.43 Å
C ×4 at 0.7395 0.2491 0.5086; neighbours 3 Fe at 1.86 Å, 1 Ga at 2.15 Å, 2 Sm at 2.51–2.54 Å
Volume 273.5 Å³ per formula unit, formation energy -69 kJ/mol

---

GdFeC2
Space group Amm2 (No. 38), 8 atoms in the conventional cell
Cell: a = 3.620 Å, b = 4.556 Å, c = 6.032 Å
Gd ×2 at 0.0000 0.0000 0.9951; neighbours 8 C at 2.63–2.70 Å, 8 Fe at 2.98–4.08 Å, 8 Gd at 3.62–4.56 Å
Fe ×2 at 0.5000 0.0000 0.3894; neighbours 4 C at 1.95–2.00 Å, 8 Gd at 2.98–4.08 Å
C ×4 at 0.5000 0.8466 0.7002; neighbours 1 C at 1.40 Å, 2 Fe at 1.95–2.00 Å, 4 Gd at 2.63–2.70 Å
Volume 49.7 Å³ per formula unit, formation energy -103 kJ/mol

---

Gd4Fe34C3
Space group P-1 (No. 2), 41 atoms in the conventional cell
Cell: a = 6.468 Å, b = 6.479 Å, c = 12.909 Å, α = 83.50 °, β = 83.45 °, γ = 83.52 °
Gd ×2 at 0.3455 0.3371 0.4221; neighbours 2 C at 2.51 Å, 19 Fe at 3.05–3.36 Å, 1 Gd at 3.91 Å
Gd ×2 at 0.3388 0.3389 0.9238; neighbours 1 C at 2.52 Å, 19 Fe at 3.02–3.32 Å, 1 Gd at 3.93 Å
Fe ×2 at 0.6552 0.1475 0.5780; neighbours 9 Fe at 2.47–2.67 Å, 3 Gd at 3.06–3.34 Å
Fe ×2 at 0.6559 0.1509 0.0769; neighbours 9 Fe at 2.47–2.66 Å, 3 Gd at 3.07–3.31 Å
Fe ×2 at 0.6562 0.6582 0.3235; neighbours 1 C at 1.92 Å, 9 Fe at 2.47–2.68 Å, 3 Gd at 3.12–3.29 Å
Fe ×2 at 0.6569 0.6564 0.8258; neighbours 1 C at 1.91 Å, 9 Fe at 2.48–2.68 Å, 3 Gd at 3.14–3.24 Å
Fe ×2 at 0.1482 0.6578 0.5784; neighbours 1 C at 1.91 Å, 9 Fe at 2.47–2.68 Å, 3 Gd at 3.13–3.28 Å
Fe ×2 at 0.1511 0.6567 0.0772; neighbours 9 Fe at 2.47–2.66 Å, 3 Gd at 3.07–3.30 Å
Fe ×2 at 0.0969 0.0976 0.2969; neighbours 13 Fe at 2.39–2.76 Å, 1 Gd at 3.05 Å
Fe ×2 at 0.0957 0.0945 0.7997; neighbours 13 Fe at 2.39–2.76 Å, 1 Gd at 3.04 Å
Fe ×2 at 0.2834 0.7156 0.7509; neighbours 1 C at 1.86 Å, 10 Fe at 2.43–2.72 Å, 2 Gd at 3.10–3.13 Å
Fe ×2 at 0.2844 0.7171 0.2492; neighbours 1 C at 1.86 Å, 10 Fe at 2.43–2.73 Å, 2 Gd at 3.13–3.15 Å
Fe ×2 at 0.0001 0.2831 0.6086; neighbours 1 C at 1.87 Å, 10 Fe at 2.43–2.73 Å, 2 Gd at 3.11–3.15 Å
Fe ×2 at 0.9998 0.2901 0.1041; neighbours 10 Fe at 2.43–2.76 Å, 2 Gd at 3.02–3.08 Å
Fe ×2 at 0.7122 0.0002 0.3936; neighbours 10 Fe at 2.43–2.76 Å, 2 Gd at 3.06 Å
Fe ×2 at 0.7107 0.9995 0.8954; neighbours 10 Fe at 2.43–2.75 Å, 2 Gd at 3.03–3.09 Å
Fe ×1 at 0.0000 0.0000 0.5000; neighbours 10 Fe at 2.43–2.65 Å, 2 Gd at 3.30 Å
Fe ×1 at 0.0000 0.0000 0.0000; neighbours 10 Fe at 2.43–2.61 Å, 2 Gd at 3.27 Å
Fe ×2 at 0.4994 0.9991 0.7507; neighbours 10 Fe at 2.43–2.64 Å, 2 Gd at 3.29–3.32 Å
Fe ×2 at 0.9990 0.5015 0.2483; neighbours 10 Fe at 2.43–2.64 Å, 2 Gd at 3.30–3.36 Å
C ×2 at 0.4999 0.5001 0.2487; neighbours 4 Fe at 1.86–1.92 Å, 2 Gd at 2.51 Å
C ×1 at 0.0000 0.5000 0.5000; neighbours 4 Fe at 1.87–1.91 Å, 2 Gd at 2.51 Å
Volume 531.2 Å³ per formula unit, formation energy -80 kJ/mol

---

Gd2Fe17C3
Space group R-3m (No. 166), 66 atoms in the conventional cell
Cell: a = 8.677 Å, c = 12.484 Å
Gd ×6 at 0.3333 0.6667 0.3236; neighbours 3 C at 2.51 Å, 19 Fe at 3.09–3.34 Å, 1 Gd at 3.92 Å
Fe ×9 at 0.1667 0.8333 0.8333; neighbours 10 Fe at 2.45–2.66 Å, 2 Gd at 3.34 Å
Fe ×18 at 0.2837 0.2837 0.0000; neighbours 1 C at 1.88 Å, 10 Fe at 2.45–2.73 Å, 2 Gd at 3.13 Å
Fe ×18 at 0.1628 0.8372 0.1797; neighbours 1 C at 1.92 Å, 9 Fe at 2.48–2.68 Å, 3 Gd at 3.13–3.33 Å
Fe ×6 at 0.3333 0.6667 0.5712; neighbours 13 Fe at 2.38–2.73 Å, 1 Gd at 3.09 Å
C ×9 at 0.5000 0.5000 0.0000; neighbours 4 Fe at 1.88–1.92 Å, 2 Gd at 2.51 Å
Volume 271.3 Å³ per formula unit, formation energy -108 kJ/mol

---

GdFe2SiC
Space group Cmcm (No. 63), 20 atoms in the conventional cell
Cell: a = 3.767 Å, b = 10.508 Å, c = 6.790 Å
Gd ×4 at 0.5000 0.4503 0.7500; neighbours 4 C at 2.59 Å, 3 Si at 2.95–2.98 Å, 10 Fe at 3.09–3.25 Å, 4 Gd at 3.55–3.77 Å
Fe ×8 at 0.5000 0.1660 0.5626; neighbours 1 C at 1.80 Å, 3 Si at 2.37 Å, 3 Fe at 2.55–2.72 Å, 5 Gd at 3.09–3.25 Å
Si ×4 at 0.0000 0.2307 0.7500; neighbours 6 Fe at 2.37 Å, 3 Gd at 2.95–2.98 Å
C ×4 at 0.0000 0.5000 0.5000; neighbours 2 Fe at 1.80 Å, 4 Gd at 2.59 Å
Volume 67.2 Å³ per formula unit, formation energy -227 kJ/mol

---

GdTiFe11C
Space group Imm2 (No. 44), 28 atoms in the conventional cell
Cell: a = 4.863 Å, b = 8.575 Å, c = 8.510 Å
Gd ×2 at 0.0000 0.5000 0.0065; neighbours 2 C at 2.43 Å, 19 Fe at 2.98–3.30 Å, 1 Ti at 3.17 Å, 2 Gd at 4.86 Å
Ti ×2 at 0.0000 0.5000 0.6338; neighbours 13 Fe at 2.36–2.95 Å, 1 Gd at 3.17 Å
Fe ×2 at 0.5000 0.5000 0.2259; neighbours 1 C at 1.91 Å, 10 Fe at 2.46–2.71 Å, 2 Gd at 3.07 Å
Fe ×2 at 0.5000 0.5000 0.7770; neighbours 1 C at 1.91 Å, 8 Fe at 2.49–2.67 Å, 2 Ti at 2.72 Å, 2 Gd at 3.12 Å
Fe ×4 at 0.0000 0.7793 0.4979; neighbours 1 C at 1.89 Å, 9 Fe at 2.44–2.71 Å, 1 Ti at 2.66 Å, 2 Gd at 3.08 Å
Fe ×8 at 0.2490 0.7480 0.2508; neighbours 9 Fe at 2.42–2.63 Å, 1 Ti at 2.67 Å, 2 Gd at 3.21–3.30 Å
Fe ×2 at 0.0000 0.5000 0.3565; neighbours 1 Ti at 2.36 Å, 12 Fe at 2.61–2.98 Å, 1 Gd at 2.98 Å
Fe ×4 at 0.5000 0.3589 0.4998; neighbours 11 Fe at 2.42–2.98 Å, 2 Ti at 2.95 Å, 1 Gd at 3.08 Å
C ×2 at 0.5000 0.5000 0.0016; neighbours 4 Fe at 1.89–1.91 Å, 2 Gd at 2.43 Å
Volume 177.4 Å³ per formula unit, formation energy -73 kJ/mol

---

FeH24Ge4C8N2S10
Space group I-4 (No. 82), 98 atoms in the conventional cell
Cell: a = 9.365 Å, c = 14.187 Å
Fe ×2 at 0.5000 0.0000 0.2500; neighbours 4 S at 2.36 Å
Ge ×8 at 0.4312 0.6784 0.0892; neighbours 4 S at 2.16–2.24 Å
H ×8 at 0.6417 0.5613 0.3946; neighbours 1 C at 1.09 Å
H ×8 at 0.7163 0.4484 0.4845; neighbours 1 C at 1.09 Å
H ×8 at 0.6003 0.3745 0.3969; neighbours 1 C at 1.09 Å
H ×8 at 0.1482 0.4356 0.1468; neighbours 1 C at 1.09 Å
H ×8 at 0.1074 0.3039 0.2338; neighbours 1 C at 1.09 Å
H ×8 at 0.9791 0.3483 0.1445; neighbours 1 C at 1.08 Å
C ×8 at 0.6247 0.4683 0.4391; neighbours 3 H at 1.09 Å, 1 N at 1.48 Å
C ×8 at 0.0640 0.3880 0.1893; neighbours 3 H at 1.08 Å, 1 N at 1.48 Å
S ×8 at 0.7468 0.1138 0.4979; neighbours 2 Ge at 2.22–2.24 Å
S ×4 at 0.5000 0.5000 0.1839; neighbours 2 Ge at 2.24 Å
S ×8 at 0.3381 0.8504 0.1699; neighbours 1 Ge at 2.16 Å, 1 Fe at 2.36 Å
N ×2 at 0.0000 0.0000 0.0000; neighbours 4 C at 1.48 Å
N ×2 at 0.0000 0.5000 0.2500; neighbours 4 C at 1.48 Å
Volume 622.1 Å³ per formula unit, formation energy -1265 kJ/mol

---

Fe4GeC16O16
Space group P2_1/c (No. 14), 148 atoms in the conventional cell
Cell: a = 9.355 Å, b = 11.719 Å, c = 20.464 Å, β = 98.23 °
Fe ×4 at 0.7777 0.1193 0.7998; neighbours 4 C at 1.80 Å, 1 Ge at 2.41 Å, 1 Fe at 2.82 Å
Fe ×4 at 0.4698 0.2670 0.9174; neighbours 4 C at 1.78–1.84 Å, 1 Ge at 2.40 Å, 1 Fe at 2.83 Å
Fe ×4 at 0.7316 0.2779 0.5009; neighbours 4 C at 1.79–1.82 Å, 1 Ge at 2.38 Å, 1 Fe at 2.83 Å
Fe ×4 at 0.8219 0.1436 0.3123; neighbours 4 C at 1.79–1.82 Å, 1 Ge at 2.39 Å, 1 Fe at 2.82 Å
Ge ×4 at 0.2971 0.7399 0.6162; neighbours 4 Fe at 2.38–2.41 Å
C ×4 at 0.3407 0.2989 0.8473; neighbours 1 O at 1.15 Å, 1 Fe at 1.78 Å
C ×4 at 0.5612 0.6187 0.6044; neighbours 1 O at 1.14 Å, 1 Fe at 1.81 Å
C ×4 at 0.3684 0.2696 0.9882; neighbours 1 O at 1.14 Å, 1 Fe at 1.84 Å
C ×4 at 0.3581 0.8733 0.7312; neighbours 1 O at 1.14 Å, 1 Fe at 1.80 Å
C ×4 at 0.9136 0.3522 0.7394; neighbours 1 O at 1.14 Å, 1 Fe at 1.82 Å
C ×4 at 0.3404 0.7668 0.9212; neighbours 1 O at 1.14 Å, 1 Fe at 1.82 Å
C ×4 at 0.5911 0.3647 0.2626; neighbours 1 O at 1.14 Å, 1 Fe at 1.81 Å
C ×4 at 0.2141 0.8708 0.4985; neighbours 1 O at 1.14 Å, 1 Fe at 1.81 Å
C ×4 at 0.9597 0.1102 0.8437; neighbours 1 O at 1.14 Å, 1 Fe at 1.81 Å
C ×4 at 0.2573 0.0194 0.1682; neighbours 1 O at 1.14 Å, 1 Fe at 1.80 Å
C ×4 at 0.8332 0.0937 0.7198; neighbours 1 O at 1.14 Å, 1 Fe at 1.81 Å
C ×4 at 0.0249 0.8404 0.6239; neighbours 1 O at 1.14 Å, 1 Fe at 1.81 Å
C ×4 at 0.8178 0.9964 0.3359; neighbours 1 O at 1.14 Å, 1 Fe at 1.79 Å
C ×4 at 0.6813 0.0745 0.9882; neighbours 1 O at 1.14 Å, 1 Fe at 1.80 Å
C ×4 at 0.5138 0.4169 0.9226; neighbours 1 O at 1.14 Å, 1 Fe at 1.80 Å
C ×4 at 0.0847 0.6761 0.4795; neighbours 1 O at 1.14 Å, 1 Fe at 1.79 Å
O ×4 at 0.4106 0.0281 0.8773; neighbours 1 C at 1.14 Å
O ×4 at 0.0743 0.4033 0.3705; neighbours 1 C at 1.14 Å
O ×4 at 0.9675 0.3500 0.6928; neighbours 1 C at 1.14 Å
O ×4 at 0.4685 0.0135 0.5773; neighbours 1 C at 1.14 Å
O ×4 at 0.1741 0.5371 0.9968; neighbours 1 C at 1.14 Å
O ×4 at 0.6947 0.7739 0.4684; neighbours 1 C at 1.14 Å
O ×4 at 0.6164 0.2407 0.1280; neighbours 1 C at 1.14 Å
O ×4 at 0.4726 0.6095 0.2569; neighbours 1 C at 1.14 Å
O ×4 at 0.1373 0.9251 0.3315; neighbours 1 C at 1.14 Å
O ×4 at 0.5267 0.8601 0.2614; neighbours 1 C at 1.14 Å
O ×4 at 0.8166 0.5973 0.8510; neighbours 1 C at 1.14 Å
O ×4 at 0.7257 0.6078 0.3524; neighbours 1 C at 1.14 Å
O ×4 at 0.0302 0.1417 0.0323; neighbours 1 C at 1.14 Å
O ×4 at 0.2556 0.3190 0.8028; neighbours 1 C at 1.15 Å
O ×4 at 0.9304 0.6629 0.0818; neighbours 1 C at 1.14 Å
O ×4 at 0.3423 0.4792 0.5180; neighbours 1 C at 1.14 Å
Volume 555.1 Å³ per formula unit, formation energy -2646 kJ/mol

Crystal structure (±1.2 kcal/mol per atom)

### FeH24C6I2O6
Space group P-1 (No. 2), 39 atoms in the conventional cell
Cell: a = 6.929 Å, b = 8.155 Å, c = 8.235 Å, α = 61.14 °, β = 88.69 °, γ = 89.39 °
Fe ×1; neighbours 6 O at 2.10–2.12 Å
H ×2; neighbours 1 O at 0.98 Å
H ×2; neighbours 1 O at 0.97 Å
H ×2; neighbours 1 O at 0.97 Å
H ×2; neighbours 1 C at 1.09 Å
H ×2; neighbours 1 C at 1.09 Å
H ×2; neighbours 1 C at 1.09 Å
H ×2; neighbours 1 C at 1.09 Å
H ×2; neighbours 1 C at 1.09 Å
H ×2; neighbours 1 C at 1.09 Å
H ×2; neighbours 1 C at 1.09 Å
H ×2; neighbours 1 C at 1.09 Å
H ×2; neighbours 1 C at 1.09 Å
C ×2; neighbours 3 H at 1.09 Å, 1 O at 1.44 Å
C ×2; neighbours 3 H at 1.09 Å, 1 O at 1.44 Å
C ×2; neighbours 3 H at 1.09 Å, 1 O at 1.43 Å
I ×2
O ×2; neighbours 1 H at 0.98 Å, 1 C at 1.44 Å, 1 Fe at 2.12 Å
O ×2; neighbours 1 H at 0.97 Å, 1 C at 1.44 Å, 1 Fe at 2.10 Å
O ×2; neighbours 1 H at 0.97 Å, 1 C at 1.43 Å, 1 Fe at 2.11 Å
Volume 407.4 Å³ per formula unit, formation energy -480 kcal/mol